## Relaxed crystal structures (computed, ±1.2 kcal/mol per atom)

Tl2Ba2Ca2Cu3O10
Space group Imm2 (No. 44), 38 atoms in the conventional cell
Cell: a = 3.828 Å, b = 36.072 Å, c = 3.843 Å
Ba ×4 at 0.0000 0.8596 0.0594; neighbours 9 O at 2.73–3.07 Å
Ca ×4 at 0.5000 0.5441 0.5600; neighbours 8 O at 2.45–2.49 Å
Tl ×4 at 0.5000 0.7811 0.5906; neighbours 6 O at 2.01–3.06 Å
Cu ×4 at 0.0000 0.5864 0.0599; neighbours 4 O at 1.91 Å
Cu ×2 at 0.0000 0.5000 0.0601; neighbours 4 O at 1.91 Å
O ×4 at 0.5000 0.5866 0.0600; neighbours 2 Cu at 1.91 Å, 2 Ca at 2.46 Å, 2 Ba at 2.73 Å
O ×4 at 0.0000 0.6632 0.0564; neighbours 1 Tl at 2.01 Å, 4 Ba at 2.83–2.84 Å
O ×4 at 0.0000 0.5867 0.5599; neighbours 2 Cu at 1.92 Å, 2 Ca at 2.45 Å, 2 Ba at 2.73 Å
O ×4 at 0.5000 0.7251 0.4725; neighbours 5 Tl at 2.07–3.06 Å, 1 Ba at 3.07 Å
O ×2 at 0.0000 0.5000 0.5601; neighbours 2 Cu at 1.92 Å, 4 Ca at 2.49 Å
O ×2 at 0.5000 0.5000 0.0601; neighbours 2 Cu at 1.91 Å, 4 Ca at 2.49 Å
Volume 265.4 Å³ per formula unit, formation energy -798 kcal/mol

MgZn2
Space group C2/m (No. 12), 12 atoms in the conventional cell
Cell: a = 10.916 Å, b = 2.930 Å, c = 6.619 Å, β = 106.59 °
Mg ×4 at 0.8612 0.5000 0.9566; neighbours 7 Zn at 2.84–2.95 Å, 5 Mg at 2.92–3.03 Å
Zn ×4 at 0.6881 0.0000 0.6285; neighbours 9 Zn at 2.74–3.04 Å, 3 Mg at 2.84–2.95 Å
Zn ×4 at 0.9741 0.0000 0.6851; neighbours 8 Zn at 2.67–3.04 Å, 4 Mg at 2.86–2.93 Å
Volume 50.7 Å³ per formula unit, formation energy 1 kcal/mol

---

## Relaxed crystal structures (±0.03 eV/atom)

### Ba4Cu3SeO6
Space group Im-3m (No. 229), 28 atoms in the conventional cell
Cell: a = 7.817 Å
Ba ×8 at 0.7500 0.2500 0.7500
Cu ×6 at 0.5000 0.0000 0.5000
Se ×2 at 0.0000 0.0000 0.0000
O ×12 at 0.0000 0.5000 0.7500
Volume 238.8 Å³ per formula unit, formation energy -1.993 eV/atom

### PrClO
Space group P4/nmm (No. 129), 6 atoms in the conventional cell, origin choice 2
Cell: a = 4.013 Å, c = 6.777 Å
Pr ×2 at 0.7500 0.7500 0.1759
Cl ×2 at 0.7500 0.7500 0.6302
O ×2 at 0.2500 0.7500 0.0000
Volume 54.6 Å³ per formula unit, formation energy -3.474 eV/atom

### BaCu4VP4O17
Space group P42_12 (No. 90), 54 atoms in the conventional cell
Cell: a = 9.529 Å, c = 7.139 Å
Ba ×2 at 0.0000 0.0000 0.0000
V ×2 at 0.0000 0.5000 0.9783
Cu ×8 at 0.2357 0.4832 0.4059
P ×8 at 0.2220 0.6863 0.7390
O ×2 at 0.0000 0.5000 0.2063
O ×8 at 0.8801 0.8412 0.2728
O ×8 at 0.9008 0.6701 0.9036
O ×8 at 0.3165 0.3417 0.2443
O ×8 at 0.8677 0.6528 0.5537
Volume 324.1 Å³ per formula unit, formation energy -2.230 eV/atom